Relaxed crystal structures (computed, ±3 kJ/mol per atom)

### Na4NO
Space group P4/mmm (No. 123), 6 atoms in the conventional cell
Cell: a = 3.942 Å, c = 5.806 Å
Na ×4; neighbours 2 O at 2.40 Å, 2 N at 2.50 Å
N ×1; neighbours 8 Na at 2.50 Å
O ×1; neighbours 8 Na at 2.40 Å
Volume 90.2 Å³ per formula unit, formation energy −269 kJ/mol
Same arrangement of atoms: CaSnF4, GdYH4, NbVH4, MgTiF4

### Na3NbO4
Space group C2/m (No. 12), 64 atoms in the conventional cell
Cell: a = 11.047 Å, b = 12.923 Å, c = 5.710 Å, β = 109.32 °
Na ×4; neighbours 6 O at 2.32–2.39 Å
Na ×4; neighbours 6 O at 2.26–2.64 Å
Na ×2; neighbours 6 O at 2.33–2.44 Å
Na ×8; neighbours 6 O at 2.28–2.61 Å
Na ×4; neighbours 6 O at 2.36–2.41 Å
Na ×2; neighbours 6 O at 2.29–2.76 Å
Nb ×4; neighbours 6 O at 1.88–2.18 Å
Nb ×4; neighbours 6 O at 1.87–2.20 Å
O ×8; neighbours 1 Nb at 1.89 Å, 5 Na at 2.29–2.50 Å
O ×8; neighbours 2 Nb at 2.00–2.18 Å, 4 Na at 2.32–2.64 Å
O ×4; neighbours 1 Nb at 1.88 Å, 5 Na at 2.28–2.76 Å
O ×8; neighbours 1 Nb at 1.87 Å, 5 Na at 2.26–2.61 Å
O ×4; neighbours 3 Nb at 2.16–2.20 Å, 3 Na at 2.44–2.53 Å
Volume 96.1 Å³ per formula unit, formation energy −1897 kJ/mol

### KDyTi4O12
Space group Amm2 (No. 38), 36 atoms in the conventional cell
Cell: a = 7.648 Å, b = 7.860 Å, c = 7.538 Å
K ×2; neighbours 12 O at 2.69–3.09 Å
Dy ×2; neighbours 12 O at 2.36–3.08 Å
Ti ×8; neighbours 6 O at 1.85–2.12 Å
O ×8; neighbours 2 Ti at 1.85–1.99 Å, 1 Dy at 2.57 Å, 1 K at 2.93 Å
O ×4; neighbours 2 Ti at 2.12 Å, 1 Dy at 2.51 Å, 1 K at 2.71 Å
O ×4; neighbours 2 Ti at 1.87 Å, 1 Dy at 2.45 Å, 1 K at 3.09 Å
O ×4; neighbours 2 Ti at 2.03 Å, 2 Dy at 2.36–3.08 Å
O ×4; neighbours 2 Ti at 1.85 Å, 2 K at 2.69–2.76 Å
Volume 226.5 Å³ per formula unit, formation energy −4515 kJ/mol

---

Ternary oxides from Li2O and oxides of group 3 (±1.5 kcal/mol)

| element | reaction | energy per formula unit of product (kcal/mol) |
| --- | --- | --- |
| Sc | Sc2O3 + Li2O = 2 LiScO2 | -9 |
| Y | Y2O3 + Li2O = 2 LiYO2 | 1 |
| La | La2O3 + Li2O = 2 LiLaO2 | 1 |

---

Average Na voltages between lowest structures, 0 K

| composition without Na | step | Na per unit of it | voltage against Na metal (V) | ± (V) |
| --- | --- | --- | --- | --- |
| Fe2Mo3O12 | Fe2Mo3O12 to NaFe2Mo3O12 | 0 to 1 | 3.18 | 0.17 |
| Fe2O3 | Fe2O3 to NaFe2O3 | 0 to 1 | 1.40 | 0.13 |
| Fe2O7 | Na8Fe2O7 to Na9Fe2O7 | 8 to 9 | 0.10 | 0.17 |
| Fe2P3O12 | Na3Fe2P3O12 to Na7Fe4P6O24 | 3 to 3.5 | 3.17 | 0.3 |
| Fe2P3O12 | Na7Fe4P6O24 to Na4Fe2P3O12 | 3.5 to 4 | 2.06 | 0.3 |
| Fe7P6O24 | Fe7P6O24 to NaFe7P6O24 | 0 to 1 | 2.96 | 0.3 |
| Fe7P6O24 | NaFe7P6O24 to Na2Fe7P6O24 | 1 to 2 | 2.44 | 0.3 |
| KCuO2 | KCuO2 to KNa2CuO2 | 0 to 2 | 1.61 | 0.12 |

---

Ternary oxides from EuO and oxides of group 7 (±8 kJ/mol)

element: Mn, Tc, Re
reaction: MnO2 + EuO → EuMnO3, TcO2 + EuO → EuTcO3, ReO2 + EuO → EuReO3
reaction energy per formula unit formed (kJ/mol): -232, -69, -32

---

Relaxed crystal structures (±0.7 kcal/mol per atom)

Na6In4Hf4Si5S7O48
Space group P1 (No. 1), 222 atoms in the conventional cell
Cell: a = 8.835 Å, b = 15.387 Å, c = 22.592 Å, α = 90.38 °, β = 90.13 °, γ = 90.05 °
Na: neighbours 5 to 9 O at 2.19–3.00 Å
Hf: neighbours 6 O at 1.91–2.37 Å
In: neighbours 6 O at 1.95–2.51 Å
Si: neighbours 4 O at 1.58–1.66 Å
S: neighbours 4 O at 1.43–1.49 Å
O: neighbours 0 to 1 S at 1.43–1.49 Å, 0 to 1 In at 1.95–2.51 Å, 0 to 2 Na at 2.19–3.00 Å, 0 to 1 Hf at 1.91–2.37 Å, 0 to 1 Si at 1.58–1.66 Å
Volume 1023.7 Å³ per formula unit, formation energy -4078 kcal/mol

BiTeIO3
Space group P2_1/c (No. 14), 24 atoms in the conventional cell
Cell: a = 8.999 Å, b = 7.087 Å, c = 7.986 Å, β = 104.27 °
Bi ×4 at 0.0985 0.1229 0.8291; neighbours 5 O at 2.25–2.68 Å, 2 I at 3.08–3.49 Å
Te ×4 at 0.2377 0.8228 0.5065; neighbours 3 O at 1.87–1.91 Å
I ×4 at 0.3717 0.3324 0.6459; neighbours 2 Bi at 3.08–3.49 Å
O ×4 at 0.8914 0.5024 0.1257; neighbours 1 Te at 1.87 Å, 2 Bi at 2.33–2.68 Å
O ×4 at 0.0732 0.6447 0.4743; neighbours 1 Te at 1.91 Å, 2 Bi at 2.26–2.46 Å
O ×4 at 0.7873 0.1192 0.2722; neighbours 1 Te at 1.88 Å, 1 Bi at 2.25 Å
Volume 123.4 Å³ per formula unit, formation energy -143 kcal/mol

ErTa7O19
Space group P-6c2 (No. 188), 54 atoms in the conventional cell
Cell: a = 6.177 Å, c = 19.842 Å
Er ×2 at 0.0000 0.0000 0.0000; neighbours 8 O at 2.37–2.58 Å
Ta ×12 at 0.0289 0.6960 0.1557; neighbours 7 O at 1.90–2.40 Å
Ta ×2 at 0.3333 0.6667 0.5000; neighbours 6 O at 1.99 Å
O ×12 at 0.6664 0.0838 0.8466; neighbours 3 Ta at 1.98–2.40 Å
O ×6 at 0.7137 0.9569 0.2500; neighbours 2 Ta at 1.90 Å
O ×4 at 0.0000 0.0000 0.1299; neighbours 3 Ta at 2.04 Å, 1 Er at 2.58 Å
O ×12 at 0.0945 0.7180 0.0555; neighbours 2 Ta at 1.99–2.02 Å, 1 Er at 2.37 Å
O ×4 at 0.3333 0.6667 0.3329; neighbours 3 Ta at 1.99 Å
Volume 327.9 Å³ per formula unit, formation energy -1983 kcal/mol

---

Relaxed crystal structures (±0.05 eV/atom)

Be2Er2SiO7
Space group P-42_1m (No. 113), 24 atoms in the conventional cell
Cell: a = 7.241 Å, c = 4.713 Å
Er ×4 at 0.6589 0.8411 0.5071
Be ×4 at 0.1371 0.3629 0.9588
Si ×2 at 0.5000 0.5000 0.0000
O ×2 at 0.5000 0.0000 0.1832
O ×4 at 0.1414 0.3586 0.2933
O ×8 at 0.5815 0.3375 0.2017
Volume 123.6 Å³ per formula unit, formation energy -3.577 eV/atom
Same arrangement of atoms: Be2Lu2SiO7, Ba2MgGe2O7, Ba2MnGe2O7, Be2Tm2GeO7

Fe4Sn7Si2O16
Space group P-3m1 (No. 164), 29 atoms in the conventional cell
Cell: a = 6.786 Å, c = 9.116 Å
Fe ×3 at 0.5000 0.0000 0.5000
Fe ×1 at 0.0000 0.0000 0.0000
Si ×2 at 0.3333 0.6667 0.2349
Sn ×1 at 0.0000 0.0000 0.5000
Sn ×6 at 0.1652 0.3305 0.8395
O ×2 at 0.3333 0.6667 0.8789
O ×2 at 0.6667 0.3333 0.5843
O ×6 at 0.4642 0.9285 0.1830
O ×6 at 0.8457 0.1543 0.3854
Volume 363.6 Å³ per formula unit, formation energy -1.919 eV/atom

H10SeO8
Space group Pnma (No. 62), 76 atoms in the conventional cell
Cell: a = 6.006 Å, b = 12.702 Å, c = 9.170 Å
H ×8 at 0.9949 0.3959 0.1932
H ×8 at 0.0393 0.3551 0.3576
H ×8 at 0.0402 0.4862 0.3282
H ×8 at 0.1141 0.8568 0.3004
H ×8 at 0.2521 0.4014 0.9310
Se ×4 at 0.1256 0.7500 0.0133
O ×8 at 0.0293 0.9137 0.7008
O ×8 at 0.0119 0.3571 0.0307
O ×4 at 0.1757 0.7500 0.1869
O ×8 at 0.1127 0.9125 0.3741
O ×4 at 0.1438 0.2500 0.4161
Volume 174.9 Å³ per formula unit, formation energy -1.027 eV/atom

Li4Ni3Cr3Ti2O16
Space group P1 (No. 1), 28 atoms in the conventional cell
Cell: a = 5.675 Å, b = 5.753 Å, c = 9.362 Å, α = 88.25 °, β = 89.51 °, γ = 60.72 °
Li ×1 at 0.3512 0.3131 0.1073
Li ×1 at 0.9917 0.0010 0.0065
Li ×1 at 0.0053 0.9964 0.5074
Li ×1 at 0.6601 0.6803 0.6022
Ti ×1 at 0.3421 0.3225 0.4986
Ti ×1 at 0.6527 0.6732 0.0014
Cr ×1 at 0.1555 0.1925 0.7790
Cr ×1 at 0.6480 0.1898 0.7796
Cr ×1 at 0.8416 0.3404 0.2749
Ni ×1 at 0.1672 0.6579 0.7949
Ni ×1 at 0.3449 0.8172 0.2867
Ni ×1 at 0.8368 0.8223 0.2892
O ×1 at 0.1650 0.1766 0.4051
O ×1 at 0.4763 0.0442 0.6586
O ×1 at 0.3477 0.2965 0.8981
O ×1 at 0.9915 0.0141 0.6981
O ×1 at 0.0027 0.9965 0.1967
O ×1 at 0.6689 0.1765 0.4051
O ×1 at 0.0324 0.4730 0.6580
O ×1 at 0.4942 0.4723 0.6590
O ×1 at 0.8266 0.3406 0.8989
O ×1 at 0.1630 0.6758 0.4052
O ×1 at 0.5339 0.4977 0.1548
O ×1 at 0.9781 0.4914 0.1565
O ×1 at 0.6735 0.6510 0.3888
O ×1 at 0.3258 0.8452 0.9082
O ×1 at 0.5300 0.9443 0.1678
O ×1 at 0.8198 0.8449 0.9079
Volume 266.5 Å³ per formula unit, formation energy -2.137 eV/atom

---

Ternary oxides from Nb2O5 and oxides of the 3d metals (±20 kJ/mol)

element  reaction                  reaction energy per formula unit formed (kJ/mol)
Mn       4 MnO + Nb2O5 ⟶ Mn4Nb2O9  -123
Co       4 CoO + Nb2O5 ⟶ Co4Nb2O9  -77
Ni       4 NiO + Nb2O5 ⟶ Ni4Nb2O9  -47
Zn       4 ZnO + Nb2O5 ⟶ Zn4Nb2O9  1

---

Relaxed crystal structures (±3 kJ/mol per atom)

CuPb2AsSO9
Space group P2_1/m (No. 11), 28 atoms in the conventional cell
Cell: a = 8.234 Å, b = 5.710 Å, c = 8.527 Å, β = 111.76 °
Cu ×2 at 0.5000 0.5000 0.0000; neighbours 6 O at 1.81–2.45 Å
As ×2 at 0.5212 0.7500 0.3347; neighbours 4 O at 1.65–1.72 Å
Pb ×2 at 0.8016 0.7500 0.7613; neighbours 7 O at 2.38–2.94 Å
Pb ×2 at 0.2266 0.7500 0.6297; neighbours 10 O at 2.44–3.02 Å
S ×2 at 0.9490 0.7500 0.1854; neighbours 4 O at 1.46–1.50 Å
O ×4 at 0.4938 0.5003 0.2156; neighbours 1 As at 1.72 Å, 1 Cu at 1.86 Å, 2 Pb at 2.61–2.89 Å
O ×2 at 0.7313 0.7500 0.4648; neighbours 1 As at 1.67 Å, 3 Pb at 2.38–3.02 Å
O ×2 at 0.7598 0.7500 0.0896; neighbours 1 S at 1.47 Å, 2 Cu at 2.45 Å, 1 Pb at 2.94 Å
O ×2 at 0.3545 0.7500 0.9378; neighbours 2 Cu at 1.81 Å, 1 Pb at 2.44 Å
O ×2 at 0.0472 0.7500 0.0730; neighbours 1 S at 1.46 Å, 1 Pb at 2.68 Å
O ×2 at 0.3770 0.7500 0.4268; neighbours 1 As at 1.65 Å, 1 Pb at 2.47 Å
O ×4 at 0.9976 0.5381 0.2962; neighbours 1 S at 1.50 Å, 3 Pb at 2.51–3.02 Å
Volume 186.2 Å³ per formula unit, formation energy -1806 kJ/mol

---

MgSiO3
Space group I4_1/a (No. 88), 160 atoms in the conventional cell, origin choice 2
Cell: a = 11.465 Å, c = 11.371 Å
Mg ×8 at 0.5000 0.7500 0.8729; neighbours 8 O at 2.14–2.40 Å
Mg ×8 at 0.7500 0.7500 0.7500; neighbours 6 O at 2.02–2.05 Å
Mg ×16 at 0.7367 0.8786 0.5159; neighbours 7 O at 2.05–2.47 Å
Si ×16 at 0.3747 0.4894 0.7558; neighbours 4 O at 1.61–1.67 Å
Si ×8 at 0.5000 0.5000 0.0000; neighbours 6 O at 1.74–1.79 Å
Si ×4 at 0.0000 0.2500 0.6250; neighbours 4 O at 1.63 Å
Si ×4 at 0.5000 0.7500 0.6250; neighbours 4 O at 1.63 Å
O ×16 at 0.7766 0.8935 0.3059; neighbours 2 Si at 1.67–1.79 Å, 2 Mg at 2.23–2.44 Å
O ×16 at 0.6652 0.0371 0.4512; neighbours 1 Si at 1.61 Å, 3 Mg at 2.02–2.17 Å
O ×16 at 0.4559 0.5455 0.8605; neighbours 2 Si at 1.64–1.74 Å, 2 Mg at 2.40–2.47 Å
O ×16 at 0.0365 0.1473 0.5330; neighbours 2 Si at 1.63–1.78 Å, 1 Mg at 2.21 Å
O ×16 at 0.5871 0.6869 0.7186; neighbours 1 Si at 1.63 Å, 3 Mg at 2.03–2.14 Å
O ×16 at 0.8092 0.2241 0.4180; neighbours 1 Si at 1.61 Å, 3 Mg at 2.05–2.27 Å
Volume 46.7 Å³ per formula unit, formation energy -1522 kJ/mol

---

Pb8MnSi6O21
Space group R-3c (No. 167), 216 atoms in the conventional cell
Cell: a = 9.745 Å, c = 38.164 Å
Mn ×6 at 0.3333 0.6667 0.9167; neighbours 6 O at 2.20 Å
Si ×36 at 0.0693 0.7315 0.7844; neighbours 4 O at 1.62–1.66 Å
Pb ×36 at 0.9015 0.3126 0.7937; neighbours 6 O at 2.17–3.07 Å
Pb ×12 at 0.6667 0.3333 0.6704; neighbours 6 O at 2.50–2.63 Å
O ×18 at 0.6117 0.0000 0.7500; neighbours 2 Si at 1.66 Å, 2 Pb at 3.07 Å
O ×36 at 0.8582 0.2532 0.7237; neighbours 1 Si at 1.62 Å, 2 Pb at 2.17–2.72 Å
O ×36 at 0.8544 0.0407 0.7879; neighbours 1 Si at 1.63 Å, 1 Mn at 2.20 Å, 2 Pb at 2.46–2.50 Å
O ×36 at 0.9549 0.2404 0.8487; neighbours 1 Si at 1.62 Å, 3 Pb at 2.35–2.77 Å
Volume 523.1 Å³ per formula unit, formation energy -7850 kJ/mol

---

MnI2O6
Space group P2_1/c (No. 14), 36 atoms in the conventional cell
Cell: a = 6.788 Å, b = 11.052 Å, c = 8.185 Å, β = 123.35 °
Mn ×4 at 0.3046 0.8943 0.5039; neighbours 7 O at 2.12–2.58 Å
I ×4 at 0.1652 0.2110 0.4449; neighbours 3 O at 1.79–1.82 Å
I ×4 at 0.7254 0.0749 0.9688; neighbours 3 O at 1.81–1.83 Å
O ×4 at 0.3633 0.0887 0.4774; neighbours 1 I at 1.82 Å, 2 Mn at 2.18–2.22 Å
O ×4 at 0.1348 0.9033 0.1670; neighbours 1 I at 1.83 Å, 1 Mn at 2.33 Å
O ×4 at 0.0669 0.6121 0.0946; neighbours 1 I at 1.79 Å, 1 Mn at 2.12 Å
O ×4 at 0.0346 0.2412 0.1879; neighbours 1 I at 1.81 Å, 1 Mn at 2.58 Å
O ×4 at 0.4605 0.7090 0.6138; neighbours 1 I at 1.82 Å, 1 Mn at 2.25 Å
O ×4 at 0.4853 0.4565 0.6720; neighbours 1 I at 1.81 Å, 1 Mn at 2.32 Å
Volume 128.2 Å³ per formula unit, formation energy -678 kJ/mol

---

BaNd2Sc2O7
Space group P4_2/mnm (No. 136), 48 atoms in the conventional cell
Cell: a = 5.779 Å, c = 20.151 Å
Ba ×4 at 0.7401 0.2599 0.5000; neighbours 12 O at 2.74–3.37 Å
Nd ×8 at 0.7250 0.2750 0.3155; neighbours 7 O at 2.25–2.58 Å
Sc ×8 at 0.7428 0.2572 0.1020; neighbours 6 O at 2.06–2.25 Å
O ×4 at 0.7843 0.7843 0.5000; neighbours 2 Sc at 2.07 Å, 4 Ba at 2.76–3.04 Å
O ×8 at 0.8142 0.1858 0.2101; neighbours 3 Nd at 2.25–2.44 Å, 1 Sc at 2.25 Å
O ×8 at 0.5000 0.0000 0.3865; neighbours 2 Sc at 2.06 Å, 2 Nd at 2.50 Å, 2 Ba at 3.07 Å
O ×4 at 0.0000 0.0000 0.3703; neighbours 2 Sc at 2.06 Å, 2 Nd at 2.50 Å, 2 Ba at 3.37 Å
O ×4 at 0.0000 0.0000 0.0948; neighbours 2 Sc at 2.11 Å, 2 Nd at 2.58 Å, 2 Ba at 2.74 Å
Volume 168.2 Å³ per formula unit, formation energy -4370 kJ/mol
Same arrangement of atoms: BaPr2In2O7, BaNd2In2O7, BaSm2Sc2O7, BaGd2Sc2O7

---

Li7Co3Mn2O12
Space group Cm (No. 8), 48 atoms in the conventional cell
Cell: a = 14.653 Å, b = 2.821 Å, c = 9.584 Å, β = 100.25 °
Li ×2 at 0.0897 0.0000 0.7375; neighbours 6 O at 1.99–2.23 Å
Li ×2 at 0.0897 0.5000 0.2604; neighbours 6 O at 1.89–2.20 Å
Li ×2 at 0.2513 0.5000 0.7305; neighbours 6 O at 1.87–2.30 Å
Li ×2 at 0.2583 0.0000 0.2817; neighbours 6 O at 1.95–2.37 Å
Li ×2 at 0.4035 0.0000 0.7236; neighbours 6 O at 1.84–2.36 Å
Li ×2 at 0.4131 0.5000 0.2622; neighbours 6 O at 1.89–2.24 Å
Li ×2 at 0.3291 0.5000 0.5051; neighbours 6 O at 1.97–2.12 Å
Mn ×2 at 0.5002 0.5000 0.9976; neighbours 6 O at 1.90–1.91 Å
Mn ×2 at 0.4963 0.0000 0.4964; neighbours 6 O at 1.79–1.98 Å
Co ×2 at 0.1678 0.5000 0.0024; neighbours 6 O at 1.90–1.95 Å
Co ×2 at 0.1707 0.0000 0.5013; neighbours 6 O at 1.85–1.99 Å
Co ×2 at 0.3327 0.0000 0.0001; neighbours 6 O at 1.89–1.95 Å
O ×2 at 0.0429 0.5000 0.8907; neighbours 2 Mn at 1.91 Å, 1 Co at 1.95 Å, 3 Li at 2.23–2.36 Å
O ×2 at 0.0427 0.0000 0.3886; neighbours 2 Mn at 1.94 Å, 1 Co at 1.99 Å, 3 Li at 2.06 Å
O ×2 at 0.2098 0.0000 0.8977; neighbours 3 Co at 1.89 Å, 3 Li at 2.12–2.30 Å
O ×2 at 0.2047 0.5000 0.3868; neighbours 4 Li at 1.89–1.98 Å, 2 Co at 1.91 Å
O ×2 at 0.3778 0.5000 0.8919; neighbours 1 Mn at 1.90 Å, 2 Co at 1.93 Å, 3 Li at 2.19–2.22 Å
O ×2 at 0.3864 0.0000 0.3804; neighbours 1 Mn at 1.79 Å, 5 Li at 1.89–2.12 Å
O ×2 at 0.1233 0.5000 0.6092; neighbours 2 Co at 1.95 Å, 1 Mn at 1.98 Å, 3 Li at 1.99–2.02 Å
O ×2 at 0.1214 0.0000 0.1086; neighbours 1 Mn at 1.90 Å, 2 Co at 1.93 Å, 3 Li at 2.14–2.37 Å
O ×2 at 0.2846 0.0000 0.6210; neighbours 5 Li at 1.84–1.98 Å, 1 Co at 1.85 Å
O ×2 at 0.2906 0.5000 0.1064; neighbours 3 Co at 1.90 Å, 3 Li at 2.12–2.31 Å
O ×2 at 0.4657 0.5000 0.6134; neighbours 2 Mn at 1.90 Å, 4 Li at 1.99–2.08 Å
O ×2 at 0.4591 0.0000 0.1064; neighbours 2 Mn at 1.91 Å, 1 Co at 1.95 Å, 3 Li at 2.20–2.24 Å
Volume 194.9 Å³ per formula unit, formation energy -4443 kJ/mol